# Reactions of CoO with oxides of group 5 (computed, machine-learned potential, ±0.15 eV)

element,reaction,energy per formula unit of product (eV),change in volume (%)
V,V2O5 + CoO -> CoV2O6,-0.62,-12.1
Nb,Nb2O5 + CoO -> CoNb2O6,-0.61,-5.2
Ta,Ta2O5 + CoO -> CoTa2O6,-0.52,-3.8